Crystal structure (calculated, from a machine-learned potential, ±1.2 kcal/mol per atom)

VN
Space group Pm-3m (No. 221), 2 atoms in the conventional cell
Cell: a = 2.531 Å
V ×1 at 0.0000 0.0000 0.0000
N ×1 at 0.5000 0.5000 0.5000
Volume 16.2 Å³ per formula unit, formation energy -24 kcal/mol